Mixtures of solids and their lowest-energy products at 0 K (calculated, machine-learned potential)

BeBr2 + RhBr3: no products of lower energy found

AcI3 + CeI3: no products of lower energy found

LuF3 + In: no products of lower energy found

Tc2O7 + PuO2: no products of lower energy found